Crystal structures (computed, ±0.05 eV per atom)

### Li2FeP2O7
Space group P2_1 (No. 4), 24 atoms in the conventional cell
Cell: a = 5.007 Å, b = 8.220 Å, c = 7.031 Å, β = 109.67 °
Li ×2 at 0.1702 0.1484 0.6501
Li ×2 at 0.2880 0.8288 0.1005
Fe ×2 at 0.2047 0.5038 0.7223
P ×2 at 0.3948 0.8159 0.5225
P ×2 at 0.2033 0.2065 0.0819
O ×2 at 0.0766 0.6794 0.8838
O ×2 at 0.1404 0.2995 0.8847
O ×2 at 0.2098 0.9650 0.4944
O ×2 at 0.2298 0.6594 0.5039
O ×2 at 0.4327 0.3136 0.6199
O ×2 at 0.6303 0.5529 0.9152
O ×2 at 0.6105 0.8294 0.7495
Volume 136.2 Å³ per formula unit, formation energy -29.49 eV per formula unit

---

### Ho2FeGe4
Space group Amm2 (No. 38), 14 atoms in the conventional cell
Cell: a = 4.079 Å, b = 4.152 Å, c = 15.455 Å
Ho ×2 at 0.5000 0.0000 0.8976
Ho ×2 at 0.0000 0.5000 0.6037
Fe ×2 at 0.5000 0.0000 0.6937
Ge ×2 at 0.5000 0.0000 0.5452
Ge ×2 at 0.0000 0.5000 0.9356
Ge ×2 at 0.5000 0.5000 0.7606
Ge ×2 at 0.0000 0.0000 0.7604
Volume 130.9 Å³ per formula unit, formation energy -4.45 eV per formula unit

---

### CaWAs2O7
Space group P2_1/c (No. 14), 44 atoms in the conventional cell
Cell: a = 9.316 Å, b = 8.070 Å, c = 10.723 Å, β = 123.33 °
Ca ×4 at 0.2807 0.0696 0.8795
As ×4 at 0.4430 0.7300 0.7795
As ×4 at 0.0614 0.7299 0.9859
W ×4 at 0.8357 0.9569 0.7047
O ×4 at 0.7670 0.6647 0.0468
O ×4 at 0.2787 0.6513 0.8170
O ×4 at 0.4808 0.9069 0.8794
O ×4 at 0.2857 0.8071 0.5930
O ×4 at 0.0020 0.9101 0.3398
O ×4 at 0.7447 0.6685 0.2787
O ×4 at 0.0630 0.5869 0.3800
Volume 168.4 Å³ per formula unit, formation energy -22.51 eV per formula unit

---

### BiTe
Space group P4/mmm (No. 123), 2 atoms in the conventional cell
Cell: a = 4.529 Å, c = 3.201 Å
Bi ×1 at 0.0000 0.0000 0.0000
Te ×1 at 0.5000 0.5000 0.0000
Volume 65.7 Å³ per formula unit, formation energy -0.12 eV per formula unit